## Tc3Q in P6_3/mmc (No. 194): Q = Re, Os, Ir and Pt (computed, ±0.05 eV per atom)

compound	a (Å)	c (Å)	volume per formula unit (Å³)	Q–Tc distance (Å)	energy of formation (eV per formula unit)
Tc3Re	5.488	4.390	57.2	2.70	0.04
Tc3Os	5.473	4.351	56.4	2.69	-0.23
Tc3Ir	5.477	4.332	56.3	2.71	-0.96
Tc3Pt	5.491	4.362	56.9	2.74	-1.17